# Crystal structures (computed, machine-learned potential, ±1.2 kcal/mol per atom)

Zr4Re2N
Space group Fd-3m (No. 227), 112 atoms in the conventional cell, origin choice 2
Cell: a = 12.371 Å
Zr ×16 at 0.0000 0.7500 0.2500; neighbours 6 Re at 2.68 Å, 12 Zr at 3.20–4.37 Å
Zr ×48 at 0.8750 0.8750 0.6893; neighbours 2 N at 2.31 Å, 4 Re at 2.93–3.21 Å, 2 Zr at 3.20 Å
Re ×32 at 0.7918 0.9582 0.4582; neighbours 9 Zr at 2.68–3.21 Å, 3 Re at 2.91 Å
N ×16 at 0.0000 0.7500 0.7500; neighbours 6 Zr at 2.31 Å
Volume 118.3 Å³ per formula unit, formation energy -108 kcal/mol

---

Mg4Si7
Space group Cm (No. 8), 44 atoms in the conventional cell
Cell: a = 28.244 Å, b = 3.847 Å, c = 7.538 Å, β = 95.01 °
Mg ×2 at 0.0134 0.0000 0.0614; neighbours 8 Si at 2.76–3.09 Å
Mg ×2 at 0.8121 0.0000 0.3189; neighbours 4 Si at 2.73–2.98 Å, 8 Mg at 3.02–3.37 Å
Mg ×2 at 0.7399 0.5000 0.1266; neighbours 8 Si at 2.77–3.00 Å, 3 Mg at 3.07–3.19 Å
Mg ×2 at 0.8835 0.5000 0.4968; neighbours 6 Si at 2.78–3.12 Å, 4 Mg at 3.02–3.14 Å
Mg ×2 at 0.9717 0.0000 0.5367; neighbours 9 Si at 2.79–3.03 Å, 2 Mg at 3.14 Å
Mg ×2 at 0.6604 0.5000 0.6159; neighbours 6 Si at 2.64–3.09 Å, 1 Mg at 2.99 Å
Mg ×2 at 0.7665 0.5000 0.6287; neighbours 6 Si at 2.82–2.98 Å, 3 Mg at 2.99–3.37 Å
Mg ×2 at 0.8471 0.5000 0.0232; neighbours 8 Si at 2.70–3.06 Å, 3 Mg at 3.17–3.19 Å
Si ×2 at 0.0384 0.5000 0.4340; neighbours 4 Si at 2.36–2.46 Å, 2 Mg at 2.85 Å
Si ×2 at 0.0352 0.5000 0.7588; neighbours 4 Si at 2.38–2.46 Å, 4 Mg at 3.03–3.09 Å
Si ×2 at 0.5831 0.5000 0.8262; neighbours 3 Si at 2.33–2.38 Å, 2 Mg at 2.76–2.81 Å
Si ×2 at 0.5839 0.5000 0.3883; neighbours 3 Si at 2.32–2.36 Å, 2 Mg at 2.64–3.03 Å
Si ×2 at 0.8383 0.0000 0.7064; neighbours 2 Si at 2.40 Å, 7 Mg at 2.82–3.06 Å
Si ×2 at 0.7827 0.0000 0.9294; neighbours 2 Si at 2.35–2.40 Å, 7 Mg at 2.70–2.98 Å
Si ×2 at 0.6671 0.0000 0.1360; neighbours 4 Si at 2.37–2.44 Å, 2 Mg at 2.82 Å
Si ×2 at 0.9513 0.5000 0.7869; neighbours 3 Si at 2.39 Å, 3 Mg at 2.78 Å
Si ×2 at 0.9098 0.0000 0.2232; neighbours 3 Si at 2.48–2.50 Å, 6 Mg at 2.81–2.96 Å
Si ×2 at 0.6176 0.5000 0.1191; neighbours 4 Si at 2.32–2.37 Å, 1 Mg at 2.94 Å
Si ×2 at 0.7198 0.0000 0.4028; neighbours 1 Si at 2.39 Å, 7 Mg at 2.73–3.09 Å
Si ×2 at 0.9654 0.5000 0.2444; neighbours 3 Si at 2.40–2.48 Å, 5 Mg at 2.79–3.12 Å
Si ×2 at 0.9121 0.0000 0.8928; neighbours 4 Si at 2.39–2.50 Å, 3 Mg at 2.89–3.03 Å
Si ×2 at 0.7003 0.0000 0.8472; neighbours 2 Si at 2.35–2.44 Å, 4 Mg at 2.77–3.00 Å
Volume 204.0 Å³ per formula unit, formation energy 31 kcal/mol

---

NdIrSi3
Space group I4mm (No. 107), 10 atoms in the conventional cell
Cell: a = 4.206 Å, c = 9.774 Å
Nd ×2 at 0.5000 0.5000 0.4989; neighbours 12 Si at 3.09–3.33 Å, 5 Ir at 3.34–3.37 Å, 4 Nd at 4.21 Å
Si ×2 at 0.0000 0.0000 0.4145; neighbours 1 Ir at 2.34 Å, 4 Si at 2.57 Å, 4 Nd at 3.09 Å
Si ×4 at 0.5000 0.0000 0.2635; neighbours 2 Ir at 2.36 Å, 2 Si at 2.57 Å, 4 Nd at 3.12–3.33 Å
Ir ×2 at 0.5000 0.5000 0.1537; neighbours 5 Si at 2.34–2.36 Å, 5 Nd at 3.34–3.37 Å
Volume 86.4 Å³ per formula unit, formation energy -97 kcal/mol

---

BaMgCr4O8
Space group P-31m (No. 162), 14 atoms in the conventional cell
Cell: a = 5.305 Å, c = 7.141 Å
Ba ×1 at 0.0000 0.0000 0.0000; neighbours 12 O at 2.85–3.06 Å
Mg ×1 at 0.0000 0.0000 0.5000; neighbours 6 O at 2.10 Å
Cr ×4 at 0.3333 0.6667 0.7419; neighbours 4 O at 1.84–1.88 Å
O ×6 at 0.3150 0.3150 0.6775; neighbours 2 Cr at 1.88 Å, 1 Mg at 2.10 Å, 1 Ba at 2.85 Å
O ×2 at 0.3333 0.6667 0.0000; neighbours 2 Cr at 1.84 Å, 3 Ba at 3.06 Å
Volume 174.1 Å³ per formula unit, formation energy -707 kcal/mol

---

CsMg6C
Space group Amm2 (No. 38), 16 atoms in the conventional cell
Cell: a = 3.411 Å, b = 8.247 Å, c = 14.459 Å
Cs ×2 at 0.0000 0.5000 0.3374; neighbours 14 Mg at 3.38–4.80 Å, 2 Cs at 3.41 Å, 2 C at 3.88 Å
Mg ×4 at 0.0000 0.6659 0.1235; neighbours 2 C at 2.22 Å, 7 Mg at 2.74–3.41 Å, 3 Cs at 3.38–4.80 Å
Mg ×2 at 0.0000 0.0000 0.2928; neighbours 8 Mg at 3.32–3.41 Å, 2 Cs at 4.17 Å
Mg ×4 at 0.5000 0.1666 0.4652; neighbours 1 C at 2.34 Å, 8 Mg at 2.75–3.41 Å, 2 Cs at 3.73 Å
Mg ×2 at 0.5000 0.0000 0.0960; neighbours 10 Mg at 3.26–3.41 Å, 2 Cs at 4.11 Å
C ×2 at 0.5000 0.5000 0.0965; neighbours 6 Mg at 2.22–2.34 Å, 2 Cs at 3.88 Å
Volume 203.4 Å³ per formula unit, formation energy 62 kcal/mol

---

Li5VO4F
Space group P2_1 (No. 4), 22 atoms in the conventional cell
Cell: a = 5.144 Å, b = 8.743 Å, c = 5.290 Å, β = 113.41 °
Li ×2 at 0.7008 0.0714 0.0029; neighbours 4 O at 1.96–2.16 Å
Li ×2 at 0.7709 0.4425 0.1106; neighbours 1 F at 1.81 Å, 3 O at 1.93–2.03 Å
Li ×2 at 0.8456 0.2579 0.4867; neighbours 1 F at 1.82 Å, 3 O at 1.92–2.04 Å
Li ×2 at 0.8251 0.5382 0.5972; neighbours 4 O at 1.97–2.18 Å, 1 F at 2.04 Å
Li ×2 at 0.6809 0.9577 0.4448; neighbours 1 F at 1.82 Å, 3 O at 1.92–1.98 Å
V ×2 at 0.7503 0.7721 0.9112; neighbours 4 O at 1.78–1.84 Å
O ×2 at 0.8815 0.8849 0.2165; neighbours 1 V at 1.78 Å, 4 Li at 1.97–1.99 Å
O ×2 at 0.9548 0.2413 0.1809; neighbours 1 V at 1.79 Å, 4 Li at 1.92–2.18 Å
O ×2 at 0.5151 0.4064 0.3142; neighbours 1 V at 1.84 Å, 5 Li at 1.97–2.16 Å
O ×2 at 0.4232 0.0912 0.1721; neighbours 1 V at 1.78 Å, 4 Li at 1.92–2.14 Å
F ×2 at 0.0254 0.5768 0.3384; neighbours 4 Li at 1.81–2.04 Å
Volume 109.2 Å³ per formula unit, formation energy -624 kcal/mol

---

Mg2BiSbO6
Space group P2_1/m (No. 11), 20 atoms in the conventional cell
Cell: a = 5.517 Å, b = 7.897 Å, c = 5.530 Å, β = 92.57 °
Mg ×2 at 0.0296 0.7500 0.5139; neighbours 4 O at 2.00–2.08 Å
Mg ×2 at 0.5227 0.7500 0.9765; neighbours 4 O at 1.98–2.20 Å
Bi ×2 at 0.5000 0.5000 0.5000; neighbours 6 O at 2.25–2.38 Å
Sb ×2 at 0.0000 0.5000 0.0000; neighbours 6 O at 1.93–2.18 Å
O ×4 at 0.1372 0.4282 0.6945; neighbours 1 Sb at 1.97 Å, 1 Mg at 2.02 Å, 1 Bi at 2.38 Å
O ×4 at 0.6832 0.0692 0.8740; neighbours 1 Sb at 1.93 Å, 1 Mg at 2.02 Å, 1 Bi at 2.33 Å
O ×2 at 0.1005 0.2500 0.1380; neighbours 2 Mg at 2.08–2.20 Å, 2 Sb at 2.18 Å
O ×2 at 0.3733 0.7500 0.6440; neighbours 2 Mg at 1.98–2.00 Å, 2 Bi at 2.25 Å
Volume 120.4 Å³ per formula unit, formation energy -454 kcal/mol

---

Ag2CdGeS4
Space group Pna2_1 (No. 33), 32 atoms in the conventional cell
Cell: a = 13.729 Å, b = 7.993 Å, c = 6.584 Å
Cd ×4 at 0.1577 0.5137 0.7945; neighbours 4 S at 2.51–2.54 Å
Ag ×4 at 0.0756 0.7596 0.2842; neighbours 4 S at 2.54–2.59 Å
Ag ×4 at 0.1599 0.0003 0.8040; neighbours 4 S at 2.51–2.56 Å
Ge ×4 at 0.9093 0.7418 0.7884; neighbours 4 S at 2.21 Å
S ×4 at 0.0599 0.7585 0.6706; neighbours 1 Ge at 2.21 Å, 1 Cd at 2.51 Å, 2 Ag at 2.53–2.55 Å
S ×4 at 0.8359 0.5127 0.6773; neighbours 1 Ge at 2.21 Å, 1 Cd at 2.53 Å, 2 Ag at 2.56–2.59 Å
S ×4 at 0.9072 0.7440 0.1240; neighbours 1 Ge at 2.21 Å, 1 Cd at 2.51 Å, 2 Ag at 2.54 Å
S ×4 at 0.8344 0.9721 0.6829; neighbours 1 Ge at 2.22 Å, 2 Ag at 2.51–2.56 Å, 1 Cd at 2.54 Å
Volume 180.6 Å³ per formula unit, formation energy -84 kcal/mol

# Crystal structure (±3 kJ/mol per atom)

### Fe4O3F5
Space group P1 (No. 1), 24 atoms in the conventional cell
Cell: a = 4.668 Å, b = 6.080 Å, c = 9.328 Å, α = 89.94 °, β = 87.23 °, γ = 89.91 °
Fe ×1 at 0.0189 0.0103 0.9778; neighbours 2 O at 1.87–1.90 Å, 4 F at 2.03–2.08 Å
Fe ×1 at 0.9533 0.4883 0.0096; neighbours 2 O at 1.82–1.90 Å, 4 F at 2.03–2.09 Å
Fe ×1 at 0.0316 0.0024 0.4857; neighbours 1 O at 1.89 Å, 5 F at 2.03–2.12 Å
Fe ×1 at 0.9887 0.4973 0.5072; neighbours 2 O at 1.91 Å, 4 F at 2.00–2.02 Å
Fe ×1 at 0.4801 0.2634 0.2597; neighbours 3 O at 1.89–1.95 Å, 3 F at 2.02–2.22 Å
Fe ×1 at 0.4770 0.7390 0.2567; neighbours 3 O at 1.89–1.94 Å, 3 F at 2.06–2.16 Å
Fe ×1 at 0.5316 0.2522 0.7621; neighbours 3 O at 1.90–1.96 Å, 3 F at 2.06–2.15 Å
Fe ×1 at 0.5018 0.7478 0.7457; neighbours 2 O at 1.91 Å, 4 F at 1.99–2.06 Å
O ×1 at 0.8131 0.2501 0.9021; neighbours 3 Fe at 1.90 Å
O ×1 at 0.6813 0.5014 0.1564; neighbours 3 Fe at 1.82–1.95 Å
O ×1 at 0.6929 0.5017 0.6559; neighbours 3 Fe at 1.91–1.94 Å
O ×1 at 0.3197 0.0008 0.3358; neighbours 3 Fe at 1.89 Å
O ×1 at 0.2784 0.5010 0.3545; neighbours 3 Fe at 1.92 Å
O ×1 at 0.3235 0.9965 0.8411; neighbours 3 Fe at 1.87–1.96 Å
F ×1 at 0.7915 0.2573 0.4031; neighbours 3 Fe at 2.00–2.08 Å
F ×1 at 0.7903 0.7430 0.4043; neighbours 3 Fe at 2.02–2.10 Å
F ×1 at 0.8090 0.7489 0.8975; neighbours 3 Fe at 2.03–2.06 Å
F ×1 at 0.7173 0.9949 0.1437; neighbours 3 Fe at 2.04–2.22 Å
F ×1 at 0.7144 0.9998 0.6428; neighbours 3 Fe at 2.03–2.06 Å
F ×1 at 0.2978 0.5038 0.8603; neighbours 3 Fe at 2.04–2.08 Å
F ×1 at 0.1949 0.7424 0.6045; neighbours 3 Fe at 1.99–2.09 Å
F ×1 at 0.1877 0.7483 0.0903; neighbours 3 Fe at 2.08–2.11 Å
F ×1 at 0.2033 0.2595 0.6076; neighbours 3 Fe at 2.01–2.15 Å
F ×1 at 0.2020 0.2500 0.0955; neighbours 3 Fe at 2.04–2.06 Å
Volume 132.2 Å³ per formula unit, formation energy -2494 kJ/mol